Relaxed crystal structures (computed, from a machine-learned potential, ±0.05 eV per atom)

Sn4CN4
Space group P2_1/c (No. 14), 36 atoms in the conventional cell
Cell: a = 3.309 Å, b = 19.584 Å, c = 10.085 Å, β = 95.11 °
Sn ×4 at 0.7469 0.8449 0.8514; neighbours 3 N at 2.24–2.29 Å
Sn ×4 at 0.7972 0.9443 0.1095; neighbours 3 N at 2.15–2.49 Å
Sn ×4 at 0.1151 0.1581 0.5559; neighbours 3 N at 2.11–2.26 Å
Sn ×4 at 0.6749 0.2055 0.8482; neighbours 3 N at 2.21–2.26 Å
C ×4 at 0.4890 0.9288 0.6146; neighbours 2 N at 1.21–1.26 Å
N ×4 at 0.8490 0.8559 0.2357; neighbours 4 Sn at 2.11–2.21 Å
N ×4 at 0.7047 0.1238 0.0070; neighbours 5 Sn at 2.24–2.49 Å
N ×4 at 0.6064 0.9392 0.7296; neighbours 1 C at 1.21 Å, 1 Sn at 2.24 Å
N ×4 at 0.3898 0.9148 0.4939; neighbours 1 C at 1.26 Å, 2 Sn at 2.22–2.26 Å
Volume 162.7 Å³ per formula unit, formation energy 3.08 eV per formula unit

---

SnC2N2
Space group Pbca (No. 61), 40 atoms in the conventional cell
Cell: a = 6.754 Å, b = 13.628 Å, c = 8.278 Å
Sn ×8 at 0.7726 0.3801 0.0259; neighbours 1 C at 2.26 Å, 3 N at 2.34–2.98 Å
C ×8 at 0.6714 0.3028 0.7897; neighbours 1 N at 1.16 Å
C ×8 at 0.4527 0.4142 0.0861; neighbours 1 N at 1.17 Å, 1 Sn at 2.26 Å
N ×8 at 0.6775 0.2606 0.6675; neighbours 1 C at 1.16 Å, 1 Sn at 2.34 Å
N ×8 at 0.3028 0.4464 0.1320; neighbours 1 C at 1.17 Å, 2 Sn at 2.75–2.98 Å
Volume 95.2 Å³ per formula unit, formation energy 2.54 eV per formula unit

---

Sr4C2N5
Space group P2_1/c (No. 14), 44 atoms in the conventional cell
Cell: a = 12.872 Å, b = 7.024 Å, c = 7.148 Å, β = 101.91 °
Sr ×4 at 0.0407 0.7715 0.5089; neighbours 8 N at 2.53–3.40 Å
Sr ×4 at 0.1692 0.0880 0.2632; neighbours 6 N at 2.47–3.24 Å
Sr ×4 at 0.3852 0.1579 0.0257; neighbours 6 N at 2.61–2.87 Å
Sr ×4 at 0.6740 0.1783 0.3468; neighbours 7 N at 2.56–2.99 Å
C ×4 at 0.1391 0.4913 0.2821; neighbours 3 N at 1.39 Å
C ×4 at 0.5354 0.4810 0.1154; neighbours 2 N at 1.33 Å, 1 C at 1.73 Å
N ×4 at 0.7917 0.0959 0.0801; neighbours 1 C at 1.39 Å, 6 Sr at 2.56–3.40 Å
N ×4 at 0.0331 0.4710 0.2914; neighbours 1 C at 1.39 Å, 6 Sr at 2.53–3.24 Å
N ×4 at 0.1726 0.4171 0.1230; neighbours 1 C at 1.40 Å, 5 Sr at 2.52–2.90 Å
N ×4 at 0.6399 0.5113 0.1438; neighbours 1 C at 1.33 Å, 5 Sr at 2.47–2.74 Å
N ×4 at 0.4814 0.4264 0.2480; neighbours 1 C at 1.34 Å, 5 Sr at 2.61–2.99 Å
Volume 158.1 Å³ per formula unit, formation energy -8.15 eV per formula unit

---

Sr4CN4
Space group Pnma (No. 62), 36 atoms in the conventional cell
Cell: a = 12.222 Å, b = 3.809 Å, c = 14.375 Å
Sr ×4 at 0.1131 0.2500 0.4008; neighbours 6 N at 2.54–3.33 Å
Sr ×4 at 0.4030 0.2500 0.6831; neighbours 5 N at 2.49–3.29 Å
Sr ×4 at 0.6574 0.7500 0.7402; neighbours 5 N at 2.48–2.97 Å
Sr ×4 at 0.6249 0.2500 0.5337; neighbours 6 N at 2.66–2.85 Å
C ×4 at 0.1481 0.2500 0.5946; neighbours 2 N at 1.23 Å
N ×4 at 0.0542 0.2500 0.6273; neighbours 1 C at 1.24 Å, 6 Sr at 2.82–3.33 Å
N ×4 at 0.5117 0.7500 0.6204; neighbours 6 Sr at 2.48–2.77 Å
N ×4 at 0.2787 0.2500 0.8282; neighbours 6 Sr at 2.54–2.73 Å
N ×4 at 0.7597 0.7500 0.4403; neighbours 1 C at 1.23 Å, 4 Sr at 2.66–2.85 Å
Volume 167.3 Å³ per formula unit, formation energy -6.86 eV per formula unit